## Crystal structures (calculated, ±0.05 eV per atom)

### Sr2CaCu2Bi2O9
Space group P1 (No. 1), 16 atoms in the conventional cell
Cell: a = 3.708 Å, b = 3.865 Å, c = 15.614 Å, α = 96.92 °, β = 94.65 °, γ = 90.05 °
Sr ×1 at 0.9239 0.3943 0.2758; neighbours 9 O at 2.57–2.78 Å
Sr ×1 at 0.0736 0.6085 0.7126; neighbours 9 O at 2.57–2.90 Å
Ca ×1 at 0.9986 0.5025 0.4945; neighbours 8 O at 2.43–2.51 Å
Cu ×1 at 0.4628 0.9511 0.3895; neighbours 5 O at 1.86–2.43 Å
Cu ×1 at 0.5339 0.0535 0.5995; neighbours 4 O at 1.85–1.93 Å
Bi ×1 at 0.3617 0.8684 0.0988; neighbours 4 O at 2.08–2.67 Å
Bi ×1 at 0.7571 0.1959 0.8919; neighbours 5 O at 2.05–2.27 Å
O ×1 at 0.9654 0.9557 0.3974; neighbours 2 Cu at 1.86 Å, 2 Ca at 2.44 Å, 2 Sr at 2.69 Å
O ×1 at 0.5343 0.5524 0.5972; neighbours 2 Cu at 1.93 Å, 2 Ca at 2.44 Å, 2 Sr at 2.57 Å
O ×1 at 0.0334 0.0529 0.5983; neighbours 2 Cu at 1.85 Å, 2 Ca at 2.51 Å, 2 Sr at 2.62 Å
O ×1 at 0.4640 0.4529 0.3931; neighbours 2 Cu at 1.93 Å, 2 Ca at 2.43 Å, 2 Sr at 2.59 Å
O ×1 at 0.4092 0.8681 0.2323; neighbours 1 Bi at 2.08 Å, 1 Cu at 2.43 Å, 4 Sr at 2.75–2.78 Å
O ×1 at 0.5519 0.1337 0.7647; neighbours 1 Bi at 2.05 Å, 4 Sr at 2.70–2.90 Å
O ×1 at 0.8702 0.1903 0.1123; neighbours 2 Bi at 2.22–2.24 Å, 1 Sr at 2.57 Å
O ×1 at 0.3164 0.2304 0.9634; neighbours 3 Bi at 2.05–2.67 Å
O ×1 at 0.9409 0.6866 0.8730; neighbours 2 Bi at 2.08 Å, 1 Sr at 2.57 Å
Volume 221.4 Å³ per formula unit, formation energy -28.27 eV per formula unit

### CsHSO2
Space group C2/m (No. 12), 40 atoms in the conventional cell
Cell: a = 11.088 Å, b = 5.780 Å, c = 11.110 Å, β = 95.82 °
Cs ×4 at 0.7715 0.0000 0.6495; neighbours 7 O at 3.08–3.74 Å, 4 S at 3.51–3.77 Å
Cs ×4 at 0.6537 0.5000 0.9237; neighbours 10 O at 3.04–3.51 Å
H ×8 at 0.5512 0.6342 0.6152; neighbours 1 O at 0.97 Å
S ×4 at 0.9530 0.5000 0.6290; neighbours 1 S at 2.03 Å, 4 Cs at 3.51–3.77 Å
S ×4 at 0.9672 0.5000 0.8126; neighbours 3 O at 1.47 Å, 1 S at 2.03 Å
O ×4 at 0.6045 0.5000 0.6200; neighbours 2 H at 0.97 Å, 5 Cs at 3.36–3.74 Å
O ×8 at 0.9079 0.2900 0.8522; neighbours 1 S at 1.47 Å, 4 Cs at 3.08–3.24 Å
O ×4 at 0.5975 0.0000 0.8542; neighbours 1 S at 1.47 Å, 4 Cs at 3.04–3.51 Å
Volume 88.5 Å³ per formula unit, formation energy -7.85 eV per formula unit

### Zr3Hg
Space group Pm-3n (No. 223), 8 atoms in the conventional cell
Cell: a = 5.543 Å
Zr ×6 at 0.5000 0.2500 0.0000; neighbours 10 Zr at 2.77–3.39 Å, 4 Hg at 3.10 Å
Hg ×2 at 0.5000 0.5000 0.5000; neighbours 12 Zr at 3.10 Å
Volume 85.2 Å³ per formula unit, formation energy -1.04 eV per formula unit
Same arrangement of atoms: Nb3In, Nb3Os, Cr3Si, Nb3Sn

### Nd3NiGa10
Space group Pmmm (No. 47), 14 atoms in the conventional cell
Cell: a = 4.188 Å, b = 4.232 Å, c = 15.187 Å
Nd ×1 at 0.0000 0.0000 0.5000; neighbours 12 Ga at 3.18–3.22 Å, 8 Nd at 4.19–4.36 Å
Nd ×2 at 0.0000 0.5000 0.2488; neighbours 14 Ga at 3.13–3.33 Å, 1 Ni at 3.78 Å, 6 Nd at 4.19–4.36 Å
Ga ×2 at 0.5000 0.0000 0.1851; neighbours 5 Ga at 2.39–2.60 Å, 4 Nd at 3.13 Å
Ga ×2 at 0.5000 0.0000 0.3427; neighbours 3 Ga at 2.39–2.42 Å, 6 Nd at 3.18–3.30 Å
Ga ×2 at 0.5000 0.5000 0.4196; neighbours 3 Ga at 2.42–2.44 Å, 6 Nd at 3.22–3.33 Å
Ga ×2 at 0.5000 0.5000 0.0855; neighbours 2 Ni at 2.46 Å, 7 Ga at 2.60–2.98 Å, 2 Nd at 3.25 Å
Ga ×2 at 0.0000 0.0000 0.0848; neighbours 2 Ni at 2.48 Å, 7 Ga at 2.57–2.98 Å, 2 Nd at 3.27 Å
Ni ×1 at 0.0000 0.5000 0.0000; neighbours 8 Ga at 2.46 Å, 2 Nd at 3.78 Å
Volume 269.2 Å³ per formula unit, formation energy -9.28 eV per formula unit

### Na2MgMn4O8
Space group C2/m (No. 12), 30 atoms in the conventional cell
Cell: a = 10.576 Å, b = 5.746 Å, c = 5.834 Å, β = 110.11 °
Na ×4 at 0.1367 0.5000 0.9906; neighbours 6 O at 2.19–2.83 Å
Mg ×2 at 0.5000 0.0000 0.5000; neighbours 6 O at 2.05–2.11 Å
Mn ×2 at 0.5000 0.5000 0.5000; neighbours 6 O at 1.92 Å
Mn ×2 at 0.5000 0.5000 0.0000; neighbours 4 O at 2.09 Å
Mn ×4 at 0.2500 0.7500 0.5000; neighbours 6 O at 1.90–2.26 Å
O ×8 at 0.4733 0.2642 0.7148; neighbours 3 Mn at 1.93–2.26 Å, 1 Mg at 2.05 Å, 2 Na at 2.44–2.83 Å
O ×4 at 0.3089 0.5000 0.3323; neighbours 3 Mn at 1.92–1.96 Å, 1 Na at 2.19 Å
O ×4 at 0.2105 0.5000 0.6777; neighbours 2 Mn at 1.90 Å, 1 Mg at 2.11 Å, 1 Na at 2.22 Å
Volume 166.4 Å³ per formula unit, formation energy -31.65 eV per formula unit

### Sr2Fe3O6
Space group C2 (No. 5), 88 atoms in the conventional cell
Cell: a = 7.799 Å, b = 7.796 Å, c = 19.284 Å, β = 90.09 °
Sr ×4 at 0.9985 0.2601 0.4112; neighbours 9 O at 2.47–2.92 Å
Sr ×4 at 0.9985 0.7410 0.4107; neighbours 9 O at 2.54–2.90 Å
Sr ×4 at 0.7400 0.4980 0.9116; neighbours 9 O at 2.47–2.90 Å
Sr ×4 at 0.2589 0.4981 0.9110; neighbours 9 O at 2.53–2.89 Å
Fe ×4 at 0.2529 0.5001 0.4962; neighbours 6 O at 1.93–2.32 Å
Fe ×2 at 0.0000 0.7455 0.0000; neighbours 6 O at 1.92–2.23 Å
Fe ×2 at 0.0000 0.2514 0.0000; neighbours 6 O at 1.94–2.12 Å
Fe ×4 at 0.3075 0.5017 0.2957; neighbours 4 O at 1.87–2.13 Å
Fe ×4 at 0.6786 0.5025 0.2937; neighbours 4 O at 1.84–1.92 Å
Fe ×4 at 0.9973 0.6775 0.7942; neighbours 4 O at 1.84–1.92 Å
Fe ×4 at 0.9981 0.3061 0.7966; neighbours 4 O at 1.87–2.13 Å
O ×2 at 0.0000 0.9998 0.5000; neighbours 2 Fe at 1.93 Å, 4 Sr at 2.65 Å
O ×2 at 0.0000 0.4998 0.0000; neighbours 2 Fe at 1.92–1.94 Å, 4 Sr at 2.65 Å
O ×4 at 0.2497 0.7500 0.4999; neighbours 2 Fe at 1.95 Å, 4 Sr at 2.59–2.61 Å
O ×4 at 0.7516 0.7480 0.0001; neighbours 2 Fe at 1.94–1.96 Å, 4 Sr at 2.59 Å
O ×2 at 0.0000 0.5010 0.5000; neighbours 2 Fe at 1.97 Å, 4 Sr at 2.54 Å
O ×2 at 0.0000 0.9967 0.0000; neighbours 2 Fe at 1.96–1.99 Å, 4 Sr at 2.53 Å
O ×4 at 0.2458 0.4986 0.3895; neighbours 2 Fe at 1.87–2.06 Å, 4 Sr at 2.71–2.87 Å
O ×4 at 0.7578 0.4992 0.3834; neighbours 2 Fe at 1.84–2.32 Å, 4 Sr at 2.70–2.92 Å
O ×4 at 0.0004 0.7556 0.8845; neighbours 2 Fe at 1.84–2.23 Å, 4 Sr at 2.71–2.90 Å
O ×4 at 0.0010 0.2444 0.8901; neighbours 2 Fe at 1.87–2.12 Å, 4 Sr at 2.71–2.87 Å
O ×4 at 0.0100 0.1785 0.2876; neighbours 3 Fe at 1.90–2.10 Å, 1 Sr at 2.47 Å
O ×4 at 0.0114 0.8229 0.2833; neighbours 3 Fe at 1.88–2.13 Å, 1 Sr at 2.54 Å
O ×4 at 0.8214 0.5096 0.7881; neighbours 3 Fe at 1.90–2.11 Å, 1 Sr at 2.47 Å
O ×4 at 0.1767 0.5111 0.7841; neighbours 3 Fe at 1.88–2.13 Å, 1 Sr at 2.53 Å
Volume 146.6 Å³ per formula unit, formation energy -24.62 eV per formula unit

### LiB6S4Cl6O8
Space group P-1 (No. 2), 50 atoms in the conventional cell
Cell: a = 9.828 Å, b = 10.200 Å, c = 10.206 Å, α = 116.51 °, β = 102.28 °, γ = 94.27 °
Li ×2 at 0.1606 0.7562 0.0803; neighbours 5 O at 1.96–2.16 Å
B ×2 at 0.4005 0.3433 0.3452; neighbours 5 B at 1.78 Å, 1 Cl at 1.79 Å
B ×2 at 0.3413 0.5163 0.4086; neighbours 5 B at 1.78 Å, 1 Cl at 1.79 Å
B ×2 at 0.4879 0.4924 0.3290; neighbours 5 B at 1.78 Å, 1 Cl at 1.79 Å
B ×2 at 0.5891 0.3823 0.3899; neighbours 5 B at 1.78 Å, 1 Cl at 1.79 Å
B ×2 at 0.5059 0.3378 0.5071; neighbours 5 B at 1.78 Å, 1 Cl at 1.78 Å
B ×2 at 0.3526 0.4208 0.5199; neighbours 5 B at 1.78 Å, 1 Cl at 1.79 Å
S ×2 at 0.1665 0.3865 0.8942; neighbours 2 O at 1.43 Å
S ×2 at 0.0285 0.8280 0.8014; neighbours 2 O at 1.43 Å
S ×2 at 0.5090 0.8808 0.1144; neighbours 2 O at 1.43 Å
S ×2 at 0.1748 0.9489 0.4431; neighbours 2 O at 1.43 Å
Cl ×2 at 0.2983 0.1776 0.1792; neighbours 1 B at 1.79 Å
Cl ×2 at 0.1751 0.5331 0.3106; neighbours 1 B at 1.79 Å
Cl ×2 at 0.4768 0.4827 0.1477; neighbours 1 B at 1.79 Å
Cl ×2 at 0.6793 0.2538 0.2702; neighbours 1 B at 1.79 Å
Cl ×2 at 0.5130 0.1657 0.5116; neighbours 1 B at 1.78 Å
Cl ×2 at 0.1993 0.3391 0.5444; neighbours 1 B at 1.79 Å
O ×2 at 0.1698 0.5422 0.9411; neighbours 1 S at 1.43 Å, 1 Li at 2.03 Å
O ×2 at 0.0508 0.3084 0.9126; neighbours 1 S at 1.43 Å, 1 Li at 2.16 Å
O ×2 at 0.0942 0.8462 0.9506; neighbours 1 S at 1.44 Å, 1 Li at 1.96 Å
O ×2 at 0.0442 0.9598 0.7850; neighbours 1 S at 1.43 Å
O ×2 at 0.3765 0.8077 0.1104; neighbours 1 S at 1.44 Å, 1 Li at 2.07 Å
O ×2 at 0.6362 0.8649 0.1999; neighbours 1 S at 1.43 Å
O ×2 at 0.2021 0.9061 0.2981; neighbours 1 S at 1.44 Å, 1 Li at 1.98 Å
O ×2 at 0.0604 0.8562 0.4467; neighbours 1 S at 1.43 Å
Volume 438.8 Å³ per formula unit, formation energy -27.72 eV per formula unit

### Li2VO3F
Space group P1 (No. 1), 28 atoms in the conventional cell
Cell: a = 5.040 Å, b = 7.518 Å, c = 7.654 Å, α = 97.88 °, β = 102.80 °, γ = 103.57 °
Li ×1 at 0.4699 0.8905 0.6131; neighbours 2 F at 1.94–2.06 Å, 4 O at 2.03–2.37 Å
Li ×1 at 0.5083 0.7342 0.2638; neighbours 2 F at 1.90–1.99 Å, 4 O at 1.99–2.27 Å
Li ×1 at 0.4621 0.6242 0.8749; neighbours 5 O at 1.96–2.21 Å, 1 F at 2.11 Å
Li ×1 at 0.4569 0.5199 0.5107; neighbours 2 F at 1.87–1.92 Å, 3 O at 1.96–2.10 Å
Li ×1 at 0.9657 0.3870 0.6306; neighbours 2 F at 1.96–2.03 Å, 4 O at 2.01–2.39 Å
Li ×1 at 0.5535 0.3864 0.1359; neighbours 1 F at 1.96 Å, 5 O at 1.98–2.23 Å
Li ×1 at 0.4821 0.2514 0.7350; neighbours 2 F at 1.88–2.06 Å, 4 O at 1.95–2.31 Å
Li ×1 at 0.5197 0.1095 0.3610; neighbours 2 F at 1.85–2.24 Å, 4 O at 1.96–2.15 Å
V ×1 at 0.9902 0.8297 0.1014; neighbours 5 O at 1.66–2.24 Å, 1 F at 2.01 Å
V ×1 at 0.9909 0.7752 0.7063; neighbours 5 O at 1.67–2.38 Å, 1 F at 2.18 Å
V ×1 at 0.0148 0.2313 0.2893; neighbours 5 O at 1.68–2.26 Å, 1 F at 2.10 Å
V ×1 at 0.0246 0.1612 0.9091; neighbours 5 O at 1.67–2.14 Å, 1 F at 2.10 Å
O ×1 at 0.2037 0.9973 0.7417; neighbours 2 V at 1.71–2.14 Å, 2 Li at 2.07–2.10 Å
O ×1 at 0.7979 0.8776 0.8832; neighbours 3 V at 1.86–2.13 Å, 2 Li at 2.21–2.37 Å
O ×1 at 0.2150 0.7466 0.0055; neighbours 2 V at 1.67–2.38 Å, 2 Li at 2.06–2.22 Å
O ×1 at 0.7317 0.7553 0.5205; neighbours 1 V at 1.67 Å, 3 Li at 1.96–2.03 Å
O ×1 at 0.2095 0.6461 0.6481; neighbours 1 V at 1.72 Å, 4 Li at 1.96–2.10 Å
O ×1 at 0.7505 0.6447 0.1182; neighbours 1 V at 1.66 Å, 3 Li at 1.99–2.05 Å
O ×1 at 0.2426 0.3492 0.8679; neighbours 1 V at 1.69 Å, 4 Li at 1.95–2.23 Å
O ×1 at 0.7920 0.3431 0.3593; neighbours 1 V at 1.69 Å, 3 Li at 1.96–2.01 Å
O ×1 at 0.2639 0.2523 0.4832; neighbours 1 V at 1.68 Å, 4 Li at 1.98–2.39 Å
O ×1 at 0.7991 0.2478 0.0023; neighbours 2 V at 1.67–2.26 Å, 2 Li at 2.13–2.31 Å
O ×1 at 0.2306 0.1243 0.1145; neighbours 3 V at 1.78–2.24 Å, 2 Li at 2.15–2.20 Å
O ×1 at 0.8150 0.0019 0.2480; neighbours 2 V at 1.73–2.07 Å, 2 Li at 2.14–2.27 Å
F ×1 at 0.2766 0.8774 0.3436; neighbours 3 Li at 1.85–2.06 Å, 1 V at 2.01 Å
F ×1 at 0.2916 0.4751 0.2584; neighbours 3 Li at 1.87–1.99 Å, 1 V at 2.10 Å
F ×1 at 0.7199 0.5135 0.7326; neighbours 4 Li at 1.92–2.11 Å, 1 V at 2.18 Å
F ×1 at 0.7381 0.1342 0.6552; neighbours 4 Li at 1.88–2.24 Å, 1 V at 2.10 Å
Volume 67.3 Å³ per formula unit, formation energy -18.01 eV per formula unit